# Polymorphs of Nb6I11 (calculated, ±3 kcal/mol)

1) P-1, 585.4 Å³ per formula unit, relative energy 0.0 kcal/mol; a = 11.193 Å, b = 13.441 Å, c = 15.574 Å, α = 90.6 °, β = 91.4 °, γ = 90.8 °
   Nb: 3 to 4 Nb at 2.72–2.83 Å, 5 I at 2.79–3.02 Å
   I: 2 to 3 Nb at 2.79–3.02 Å

2) Pccn, 591.5 Å³ per formula unit, relative energy 0.3 kcal/mol; a = 11.162 Å, b = 15.892 Å, c = 13.337 Å
   Nb: 3 to 4 Nb at 2.74–2.80 Å, 5 I at 2.82–3.01 Å
   I: 2 to 3 Nb at 2.82–3.01 Å